## Mixtures of solids and their lowest-energy products at 0 K (calculated)

ScN + Mn3N2: no products of lower energy found
Bi2Se3 + 3 Zn ⟶ 2 Bi + 3 ZnSe   -92 ± 7 kcal/mol
KF + Nb: no products of lower energy found
Tb2Se3 + BaSe: no products of lower energy found
CoF2 + LaF3: no products of lower energy found
Rh2O3 + Ag2O ⟶ 2 AgRhO2   -19 ± 3 kcal/mol
IrCl3 + WCl6: no products of lower energy found
21 PtTe + 14 Cr ⟶ 12 CrPt + Cr2Te3 + 9 PtTe2   -141 ± 40 kcal/mol

3 Hg2I2 + 2 Y → 6 Hg + 2 YI3   -219 ± 6 kcal/mol
Ce2Te3 + Mg → 2 CeTe + MgTe   -4 ± 5 kcal/mol
AuBr3 + Sc → Au + ScBr3   -161 ± 2 kcal/mol
3 CoO + 2 Y → 3 Co + Y2O3   -293 ± 4 kcal/mol
BiCl3 + SrCl2: no products of lower energy found
TcF4 + Pu → Tc + PuF4   -203 ± 3 kcal/mol

2 SbCl3 + 3 Eu = 2 Sb + 3 EuCl2   -405 ± 5 kcal/mol
BaO + Co: no products of lower energy found
Cr2Te3 + SnTe: no products of lower energy found
SnI4 + SmI3: no products of lower energy found
ScI3 + TiI4: no products of lower energy found
SnF4 + Xe: no products of lower energy found
3 MnSe + 2 Ce = 3 Mn + Ce2Se3   -127 ± 7 kcal/mol
3 Np2O5 + 10 Er = 6 Np + 5 Er2O3   -710 ± 14 kcal/mol

La2Te3 + ZrTe2: no products of lower energy found
TlBr3 + SnBr4: no products of lower energy found
3 Na2O + Tl2O -> 2 Na3TlO2   -59 ± 19 kJ/mol

Ho2Te3 + Er -> ErTe + 2 HoTe   -21 ± 5 kcal/mol
Li2Se + Ag2Se: no products of lower energy found

PCl3 + Dy ⟶ P + DyCl3   -166 ± 2 kcal/mol
OsS2 + 2 Mn ⟶ Os + 2 MnS   -71 ± 4 kcal/mol
UO3 + B2O3 ⟶ UB2O6   -6 ± 3 kcal/mol
PdCl2 + ErCl3: no products of lower energy found
TcO2 + OsO2: no products of lower energy found
AlBr3 + MgBr2: no products of lower energy found
Dy2S3 + Pt: no products of lower energy found
CeF4 + IrF3: no products of lower energy found
Cr2Te3 + 2 Ce ⟶ 2 Cr + Ce2Te3   -163 ± 6 kcal/mol
2 EuBr3 + Mg ⟶ 2 EuBr2 + MgBr2   -106 ± 4 kcal/mol